Crystal structures (computed, ±0.05 eV per atom)

Mo3C2
Space group P-3m1 (No. 164), 5 atoms in the conventional cell
Cell: a = 3.018 Å, c = 7.281 Å
Mo ×2 at 0.3333 0.6667 0.1607; neighbours 3 C at 2.09 Å, 12 Mo at 2.92–3.02 Å
Mo ×1 at 0.0000 0.0000 0.5000; neighbours 6 C at 2.18 Å, 12 Mo at 3.02 Å
C ×2 at 0.3333 0.6667 0.6803; neighbours 6 Mo at 2.09–2.18 Å
Volume 57.4 Å³ per formula unit, formation energy -0.13 eV per formula unit

---

Mo2CN
Space group Pmm2 (No. 25), 4 atoms in the conventional cell
Cell: a = 2.805 Å, b = 2.882 Å, c = 4.985 Å
Mo ×1 at 0.0000 0.0000 0.1664; neighbours 4 C at 2.18 Å, 2 N at 2.18 Å, 8 Mo at 2.80–2.88 Å
Mo ×1 at 0.0000 0.5000 0.6670; neighbours 2 C at 2.17 Å, 4 N at 2.17 Å, 8 Mo at 2.80–2.88 Å
C ×1 at 0.5000 0.5000 0.9986; neighbours 6 Mo at 2.17 Å
N ×1 at 0.5000 0.0000 0.5013; neighbours 6 Mo at 2.17 Å
Volume 40.3 Å³ per formula unit, formation energy -1.23 eV per formula unit